Crystal structures (computed, ±5 kJ/mol per atom)

Mn7Ni8Sn
Space group R-3m (No. 166), 48 atoms in the conventional cell
Cell: a = 4.167 Å, c = 41.030 Å
Mn ×6 at 0.0000 0.0000 0.6233
Mn ×6 at 0.3333 0.6667 0.5411
Mn ×6 at 0.3333 0.6667 0.4181
Mn ×3 at 0.0000 0.0000 0.5000
Ni ×6 at 0.3333 0.6667 0.6024
Ni ×6 at 0.6667 0.3333 0.5204
Ni ×6 at 0.3333 0.6667 0.3566
Ni ×6 at 0.0000 0.0000 0.4381
Sn ×3 at 0.3333 0.6667 0.6667
Volume 205.7 Å³ per formula unit, formation energy -327 kJ/mol

Mn3Ni3Sn2
Space group R3m (No. 160), 24 atoms in the conventional cell
Cell: a = 4.311 Å, c = 21.158 Å
Mn ×3 at 0.0000 0.0000 0.2472
Mn ×3 at 0.6667 0.3333 0.0856
Mn ×3 at 0.3333 0.6667 0.2899
Ni ×3 at 0.0000 0.0000 0.1274
Ni ×3 at 0.6667 0.3333 0.2118
Ni ×3 at 0.3333 0.6667 0.0373
Sn ×3 at 0.0000 0.0000 0.0044
Sn ×3 at 0.3333 0.6667 0.1630
Volume 113.5 Å³ per formula unit, formation energy -160 kJ/mol

Mn3Ni4Sn
Space group R-3m (No. 166), 24 atoms in the conventional cell
Cell: a = 4.197 Å, c = 20.722 Å
Mn ×6 at 0.3333 0.6667 0.9145
Mn ×3 at 0.6667 0.3333 0.8333
Ni ×6 at 0.6667 0.3333 0.9550
Ni ×6 at 0.3333 0.6667 0.7938
Sn ×3 at 0.0000 0.0000 0.0000
Volume 105.4 Å³ per formula unit, formation energy -181 kJ/mol
Same arrangement of atoms: Mg3Ag4In

---

Crystal structure (±0.07 eV/atom)

ThMn2Ni3
Space group P6/mmm (No. 191), 6 atoms in the conventional cell
Cell: a = 5.154 Å, c = 3.968 Å
Th ×1 at 0.0000 0.0000 0.0000; neighbours 6 Mn at 2.98 Å, 12 Ni at 3.25 Å, 2 Th at 3.97 Å
Mn ×2 at 0.3333 0.6667 0.0000; neighbours 6 Ni at 2.48 Å, 3 Mn at 2.98 Å, 3 Th at 2.98 Å
Ni ×3 at 0.5000 0.0000 0.5000; neighbours 4 Mn at 2.48 Å, 4 Ni at 2.58 Å, 4 Th at 3.25 Å
Volume 91.3 Å³ per formula unit, formation energy -0.253 eV/atom
Same arrangement of atoms: NpPd2Al3, SmMn2Ni3, CeCu2Zn3, CePd2Zn3